Relaxed crystal structures (computed, ±0.03 eV per atom)

### TlCu2S2
Space group I4/mmm (No. 139), 10 atoms in the conventional cell
Cell: a = 3.739 Å, c = 13.339 Å
Tl ×2 at 0.5000 0.5000 0.5000; neighbours 8 S at 3.27 Å
Cu ×4 at 0.5000 0.0000 0.7500; neighbours 4 S at 2.34 Å
S ×4 at 0.0000 0.0000 0.6440; neighbours 4 Cu at 2.34 Å, 4 Tl at 3.27 Å
Volume 93.2 Å³ per formula unit, formation energy -1.51 eV per formula unit

### TlCu4S3
Space group P4/mmm (No. 123), 8 atoms in the conventional cell
Cell: a = 3.848 Å, c = 9.287 Å
Tl ×1 at 0.5000 0.5000 0.5000; neighbours 8 S at 3.31 Å
Cu ×4 at 0.0000 0.5000 0.1601; neighbours 4 S at 2.31–2.43 Å
S ×2 at 0.0000 0.0000 0.7031; neighbours 4 Cu at 2.31 Å, 4 Tl at 3.31 Å
S ×1 at 0.5000 0.5000 0.0000; neighbours 8 Cu at 2.43 Å
Volume 137.5 Å³ per formula unit, formation energy -2.38 eV per formula unit

Relaxed crystal structures (±0.03 eV/atom)

TlCuS2
Space group I-42d (No. 122), 16 atoms in the conventional cell
Cell: a = 5.567 Å, c = 11.178 Å
Tl ×4; neighbours 4 S at 2.53 Å
Cu ×4; neighbours 4 S at 2.30 Å
S ×8; neighbours 2 Cu at 2.30 Å, 2 Tl at 2.53 Å
Volume 86.6 Å³ per formula unit, formation energy -0.320 eV/atom
Same arrangement of atoms: BeGeP2, MgSnP2, LiReN2, MgSnAs2

TlCuZrS3
Space group Cmcm (No. 63), 24 atoms in the conventional cell
Cell: a = 3.701 Å, b = 13.955 Å, c = 9.727 Å
Zr ×4; neighbours 6 S at 2.58 Å
Tl ×4; neighbours 8 S at 3.13–3.34 Å
Cu ×4; neighbours 4 S at 2.29–2.33 Å
S ×8; neighbours 1 Cu at 2.29 Å, 2 Zr at 2.58 Å, 3 Tl at 3.27–3.34 Å
S ×4; neighbours 2 Cu at 2.33 Å, 2 Zr at 2.58 Å, 2 Tl at 3.13 Å
Volume 125.6 Å³ per formula unit, formation energy -1.143 eV/atom

Cu3TmS3
Space group R-3 (No. 148), 42 atoms in the conventional cell
Cell: a = 6.659 Å, c = 18.768 Å
Tm ×6; neighbours 6 S at 2.69 Å
Cu ×18; neighbours 4 S at 2.33–2.41 Å
S ×18; neighbours 4 Cu at 2.33–2.41 Å, 2 Tm at 2.69 Å
Volume 120.1 Å³ per formula unit, formation energy -1.066 eV/atom
Same arrangement of atoms: Cu3ErS3, Cu3YSe3, Cu3ScSe3, Cu3YS3

CuV2S4
Space group I4_1md (No. 109), 28 atoms in the conventional cell
Cell: a = 6.940 Å, c = 9.797 Å
V ×8; neighbours 6 S at 2.39 Å
Cu ×4; neighbours 4 S at 2.23 Å
S ×8; neighbours 1 Cu at 2.23 Å, 3 V at 2.39 Å
S ×8; neighbours 1 Cu at 2.23 Å, 3 V at 2.39 Å
Volume 118.0 Å³ per formula unit, formation energy -0.895 eV/atom

Cu4V3S8
Space group R3m (No. 160), 45 atoms in the conventional cell
Cell: a = 7.260 Å, c = 17.401 Å
V ×9; neighbours 4 S at 2.16–2.32 Å
Cu ×3; neighbours 6 S at 2.41–2.50 Å
Cu ×9; neighbours 4 S at 2.21–2.30 Å
S ×9; neighbours 1 V at 2.16 Å, 3 Cu at 2.30–2.41 Å
S ×3; neighbours 3 V at 2.32 Å
S ×3; neighbours 3 Cu at 2.21 Å
S ×9; neighbours 2 V at 2.26 Å, 2 Cu at 2.30–2.50 Å
Volume 264.7 Å³ per formula unit, formation energy -0.545 eV/atom

Cu2V7S12
Space group P-1 (No. 2), 21 atoms in the conventional cell
Cell: a = 6.656 Å, b = 6.682 Å, c = 7.999 Å, α = 72.41 °, β = 89.80 °, γ = 73.54 °
V ×2; neighbours 6 S at 2.31–2.48 Å, 2 V at 2.86 Å
V ×2; neighbours 6 S at 2.30–2.51 Å, 2 V at 2.81–2.86 Å
V ×2; neighbours 6 S at 2.31–2.50 Å, 2 V at 2.86 Å
V ×1; neighbours 6 S at 2.39–2.44 Å
Cu ×2; neighbours 6 S at 2.40–2.51 Å
S ×2; neighbours 3 V at 2.31 Å, 1 Cu at 2.40 Å
S ×2; neighbours 3 V at 2.30–2.32 Å, 1 Cu at 2.41 Å
S ×2; neighbours 4 V at 2.33–2.39 Å
S ×2; neighbours 4 V at 2.43–2.50 Å, 1 Cu at 2.51 Å
S ×2; neighbours 4 V at 2.43–2.51 Å, 1 Cu at 2.48 Å
S ×2; neighbours 3 V at 2.42–2.48 Å, 2 Cu at 2.44–2.46 Å
Volume 323.9 Å³ per formula unit, formation energy -0.991 eV/atom

CuVS4
Space group C2 (No. 5), 24 atoms in the conventional cell
Cell: a = 11.332 Å, b = 6.400 Å, c = 7.384 Å, β = 128.11 °
V ×4; neighbours 6 S at 2.29–2.47 Å
Cu ×4; neighbours 4 S at 2.27–2.43 Å
S ×4; neighbours 1 S at 2.00 Å, 1 Cu at 2.34 Å, 1 V at 2.40 Å
S ×4; neighbours 1 S at 2.00 Å, 1 Cu at 2.43 Å, 1 V at 2.47 Å
S ×4; neighbours 1 Cu at 2.27 Å, 2 V at 2.29–2.39 Å
S ×4; neighbours 2 V at 2.29–2.32 Å, 1 Cu at 2.30 Å
Volume 105.3 Å³ per formula unit, formation energy -0.413 eV/atom

CuV2S4
Space group Fd-3m (No. 227), 56 atoms in the conventional cell
Cell: a = 9.809 Å
V ×16; neighbours 6 S at 2.39 Å
Cu ×8; neighbours 4 S at 2.23 Å
S ×32; neighbours 1 Cu at 2.23 Å, 3 V at 2.39 Å
Volume 118.0 Å³ per formula unit, formation energy -0.895 eV/atom
Same arrangement of atoms: CuRh2S4, MgNd2S4, CaTm2O4, Zn2SnO4